Crystal structures (computed, machine-learned potential, ±0.03 eV/atom)

Ba3SrCo4O12
Space group Pmm2 (No. 25), 20 atoms in the conventional cell
Cell: a = 4.706 Å, b = 5.568 Å, c = 9.631 Å
Ba ×1 at 0.0000 0.5000 0.6665
Ba ×1 at 0.5000 0.5000 0.3323
Ba ×1 at 0.5000 0.0000 0.8349
Sr ×1 at 0.0000 0.0000 0.1673
Co ×2 at 0.7495 0.5000 0.0036
Co ×2 at 0.7491 0.0000 0.4963
O ×1 at 0.5000 0.0000 0.3453
O ×1 at 0.5000 0.5000 0.8516
O ×1 at 0.0000 0.5000 0.1542
O ×1 at 0.0000 0.0000 0.6471
O ×2 at 0.5000 0.2719 0.0781
O ×2 at 0.5000 0.7741 0.5732
O ×2 at 0.0000 0.2235 0.4186
O ×2 at 0.0000 0.7288 0.9306
Volume 252.4 Å³ per formula unit, formation energy -2.009 eV/atom

---

BaSrCo4O12
Space group P-4m2 (No. 115), 18 atoms in the conventional cell
Cell: a = 5.312 Å, c = 8.180 Å
Ba ×1 at 0.5000 0.5000 0.0000
Sr ×1 at 0.0000 0.0000 0.5000
Co ×2 at 0.0000 0.5000 0.7403
Co ×2 at 0.0000 0.5000 0.2817
O ×8 at 0.2376 0.2603 0.2630
O ×2 at 0.0000 0.5000 0.5212
O ×2 at 0.0000 0.5000 0.9503
Volume 230.8 Å³ per formula unit, formation energy -1.056 eV/atom

---

Ba3SrCo4O12
Space group P1 (No. 1), 20 atoms in the conventional cell
Cell: a = 4.706 Å, b = 5.567 Å, c = 9.630 Å, α = 90.00 °, β = 90.02 °, γ = 90.49 °
Ba ×1 at 0.7503 0.0000 0.3335
Ba ×1 at 0.2511 0.0000 0.6676
Ba ×1 at 0.2507 0.5000 0.1652
Sr ×1 at 0.7534 0.4999 0.8327
Co ×1 at 0.9999 0.0000 0.9964
Co ×1 at 0.0009 0.5000 0.5037
Co ×1 at 0.4986 0.9999 0.9964
Co ×1 at 0.4993 0.5000 0.5038
O ×1 at 0.2501 0.5000 0.6547
O ×1 at 0.2494 1.0000 0.1484
O ×1 at 0.7492 1.0000 0.8458
O ×1 at 0.7500 0.5000 0.3529
O ×1 at 0.2460 0.7719 0.9219
O ×1 at 0.2518 0.2281 0.9219
O ×1 at 0.2478 0.2741 0.4268
O ×1 at 0.2525 0.7260 0.4268
O ×1 at 0.7525 0.7236 0.5814
O ×1 at 0.7480 0.2765 0.5814
O ×1 at 0.7516 0.2289 0.0695
O ×1 at 0.7469 0.7711 0.0694
Volume 252.3 Å³ per formula unit, formation energy -2.009 eV/atom

---

Ba2CoTaO6
Space group Fm-3m (No. 225), 40 atoms in the conventional cell
Cell: a = 8.053 Å
Ba ×8 at 0.7500 0.2500 0.2500
Ta ×4 at 0.0000 0.5000 0.0000
Co ×4 at 0.0000 0.0000 0.0000
O ×24 at 0.0000 0.0000 0.7472
Volume 130.6 Å³ per formula unit, formation energy -2.807 eV/atom
Same arrangement of atoms: Sr2GdWO6, Ba2NdPuO6, Cs2LiCeBr6, Rb2LiSbF6

---

Ba3CoTa2O9
Space group P-3m1 (No. 164), 15 atoms in the conventional cell
Cell: a = 5.753 Å, c = 7.079 Å
Ba ×1 at 0.0000 0.0000 0.0000
Ba ×2 at 0.3333 0.6667 0.6624
Ta ×2 at 0.3333 0.6667 0.1762
Co ×1 at 0.0000 0.0000 0.5000
O ×6 at 0.1717 0.8283 0.3241
O ×3 at 0.5000 0.0000 0.0000
Volume 202.9 Å³ per formula unit, formation energy -3.120 eV/atom
Same arrangement of atoms: Ba3NiTa2O9, Ba3CaRu2O9, Ba3NiNb2O9, Ba3MgNb2O9

---

Ba2Co4Tb2O11
Space group Pmmm (No. 47), 19 atoms in the conventional cell
Cell: a = 3.812 Å, b = 7.483 Å, c = 7.846 Å
Ba ×2 at 0.0000 0.0000 0.7531
Tb ×2 at 0.0000 0.5000 0.2697
Co ×2 at 0.5000 0.2593 0.0000
Co ×2 at 0.5000 0.7485 0.5000
O ×4 at 0.5000 0.2995 0.7663
O ×2 at 0.0000 0.2735 0.5000
O ×2 at 0.0000 0.3162 0.0000
O ×1 at 0.5000 0.0000 0.0000
O ×1 at 0.5000 0.5000 0.5000
O ×1 at 0.5000 0.0000 0.5000
Volume 223.8 Å³ per formula unit, formation energy -2.305 eV/atom